Relaxed crystal structures (computed, ±0.05 eV per atom)

K2AlH2OF5
Space group Cmcm (No. 63), 44 atoms in the conventional cell
Cell: a = 9.127 Å, b = 7.916 Å, c = 7.452 Å
K ×8 at 0.2867 0.2152 0.7500; neighbours 10 F at 2.66–3.25 Å, 2 O at 2.79–3.27 Å
Al ×4 at 0.5000 0.5000 0.5000; neighbours 6 F at 1.77–1.86 Å
H ×8 at 0.5000 0.8878 0.8530; neighbours 1 O at 0.97 Å
O ×4 at 0.5000 0.9627 0.7500; neighbours 2 H at 0.97 Å, 4 K at 2.79–3.27 Å
F ×4 at 0.5000 0.4924 0.2500; neighbours 2 Al at 1.86 Å, 4 K at 3.02–3.09 Å
F ×8 at 0.8057 0.0000 0.0000; neighbours 1 Al at 1.77 Å, 4 K at 2.66–2.93 Å
F ×8 at 0.5000 0.7244 0.0086; neighbours 1 Al at 1.78 Å, 4 K at 2.69–3.25 Å
Volume 134.6 Å³ per formula unit, formation energy -31.90 eV per formula unit

---

KAl2H8P2O12F
Space group Pba2 (No. 32), 52 atoms in the conventional cell
Cell: a = 9.269 Å, b = 9.693 Å, c = 5.503 Å
K ×2 at 0.0000 0.0000 0.9236; neighbours 10 O at 2.82–3.29 Å
Al ×4 at 0.8583 0.6095 0.9636; neighbours 5 O at 1.80–1.99 Å, 1 F at 1.84 Å
P ×4 at 0.8538 0.3233 0.7142; neighbours 4 O at 1.53 Å
H ×4 at 0.0172 0.7283 0.2838; neighbours 1 O at 0.98 Å
H ×4 at 0.8541 0.7720 0.3193; neighbours 1 O at 0.98 Å
H ×4 at 0.7752 0.4611 0.3272; neighbours 1 O at 0.98 Å
H ×4 at 0.7160 0.6147 0.3554; neighbours 1 O at 0.98 Å
O ×4 at 0.7955 0.2145 0.8892; neighbours 1 P at 1.53 Å, 1 Al at 1.80 Å, 1 K at 2.82 Å
O ×4 at 0.7907 0.4645 0.7803; neighbours 1 P at 1.53 Å, 1 Al at 1.84 Å, 1 K at 2.83 Å
O ×4 at 0.0185 0.3222 0.7363; neighbours 1 P at 1.53 Å, 1 Al at 1.82 Å, 1 K at 3.29 Å
O ×4 at 0.9278 0.7511 0.1963; neighbours 2 H at 0.98 Å, 1 Al at 1.99 Å, 1 K at 2.92 Å
O ×4 at 0.7381 0.5413 0.2387; neighbours 2 H at 0.98 Å, 1 Al at 1.99 Å, 1 K at 2.83 Å
O ×4 at 0.8151 0.2903 0.4497; neighbours 1 P at 1.53 Å
F ×2 at 0.0000 0.5000 0.0963; neighbours 2 Al at 1.84 Å
Volume 247.2 Å³ per formula unit, formation energy -56.64 eV per formula unit

---

LiPb2Al2H4O4F6
Space group P1 (No. 1), 19 atoms in the conventional cell
Cell: a = 5.554 Å, b = 6.294 Å, c = 7.128 Å, α = 111.08 °, β = 101.90 °, γ = 100.26 °
Li ×1 at 0.8173 0.3857 0.0390; neighbours 4 F at 1.87–2.04 Å, 1 O at 2.31 Å
Al ×1 at 0.8117 0.8720 0.2726; neighbours 3 F at 1.77–1.81 Å, 3 O at 1.86–1.97 Å
Al ×1 at 0.1671 0.1650 0.7014; neighbours 3 F at 1.78 Å, 3 O at 1.89–1.96 Å
H ×1 at 0.6919 0.1147 0.6012; neighbours 1 O at 0.96 Å
H ×1 at 0.2570 0.8386 0.4093; neighbours 1 O at 0.96 Å
H ×1 at 0.9375 0.2796 0.3477; neighbours 1 O at 0.97 Å
H ×1 at 0.2279 0.7943 0.7622; neighbours 1 O at 0.97 Å
Pb ×1 at 0.3006 0.1338 0.1654; neighbours 3 O at 2.35–2.61 Å, 3 F at 2.41–2.88 Å
Pb ×1 at 0.6889 0.6487 0.6740; neighbours 3 F at 2.44–2.72 Å, 2 O at 2.49–2.95 Å
O ×1 at 0.8159 0.0423 0.5474; neighbours 1 H at 0.96 Å, 2 Al at 1.86–1.89 Å, 1 Pb at 2.95 Å
O ×1 at 0.1769 0.9648 0.4288; neighbours 1 H at 0.96 Å, 2 Al at 1.92–1.97 Å, 1 Pb at 2.61 Å
O ×1 at 0.8859 0.1446 0.2127; neighbours 1 H at 0.97 Å, 1 Al at 1.91 Å, 1 Li at 2.31 Å, 1 Pb at 2.40 Å
O ×1 at 0.1341 0.9112 0.8007; neighbours 1 H at 0.97 Å, 1 Al at 1.96 Å, 2 Pb at 2.35–2.49 Å
F ×1 at 0.8879 0.7139 0.0369; neighbours 1 Al at 1.80 Å, 1 Li at 2.04 Å, 2 Pb at 2.44–2.88 Å
F ×1 at 0.0958 0.3239 0.9381; neighbours 1 Al at 1.79 Å, 1 Li at 1.88 Å, 1 Pb at 2.54 Å
F ×1 at 0.7656 0.5937 0.2989; neighbours 1 Al at 1.81 Å, 1 Li at 1.96 Å, 1 Pb at 2.70 Å
F ×1 at 0.2061 0.4082 0.6271; neighbours 1 Al at 1.78 Å, 1 Pb at 2.72 Å
F ×1 at 0.4796 0.8097 0.1560; neighbours 1 Al at 1.77 Å, 1 Pb at 2.41 Å
F ×1 at 0.5064 0.2426 0.8231; neighbours 1 Al at 1.80 Å, 1 Li at 1.87 Å
Volume 218.7 Å³ per formula unit, formation energy -44.03 eV per formula unit